## Solid-state reactions, energies at 0 K (computed)

BaO + 4 TeO2 → BaTe4O9
Formation energies (eV): BaO −5.73; TeO2 −3.37; BaTe4O9 −21.36.
ΔE = 1×(−21.36) − 1×(−5.73) − 4×(−3.37) = −2.15 ± 0.4 eV

4 CaO + 5 TeO2 → Ca4Te5O14
Formation energies (eV): CaO −6.584; TeO2 −3.369; Ca4Te5O14 −48.001.
ΔE = 1×(−48.001) − 4×(−6.584) − 5×(−3.369) ≈ −4.82 ± 0.7 eV

NaCl + 4 KCl → K4NaCl5
Formation energies (eV): NaCl −4.278; KCl −4.528; K4NaCl5 −22.273.
ΔE = 1×(−22.273) − 1×(−4.278) − 4×(−4.528) ≈ 0.12 ± 0.07 eV

4 MoO3 + Tb2O3 → Tb2Mo4O15
Formation energies (eV): MoO3 −7.804; Tb2O3 −19.273; Tb2Mo4O15 −52.308.
ΔE = 1×(−52.308) − 4×(−7.804) − 1×(−19.273) ≈ −1.82 ± 0.3 eV

4 PbF2 + NdF3 → Pb4NdF11
Formation energies (eV): PbF2 −6.965; NdF3 −17.610; Pb4NdF11 −44.952.
ΔE = 1×(−44.952) − 4×(−6.965) − 1×(−17.610) ≈ 0.52 ± 0.12 eV

MgO + 5 Al2O3 → MgAl10O16
Formation energies (eV): MgO −6.26; Al2O3 −17.46; MgAl10O16 −92.93.
ΔE = 1×(−92.93) − 1×(−6.26) − 5×(−17.46) = 0.63 ± 0.4 eV


2 B2O3 + Gd2O3 ⟶ Gd2B4O9   -50 ± 6 kcal/mol
2 BaF2 + 3 MgF2 ⟶ Ba2Mg3F10   -3 ± 3 kcal/mol
3 SiS2 + 2 Pr2S3 ⟶ Pr4Si3S12   -16 ± 10 kcal/mol
3 BaS + GeS2 ⟶ Ba3GeS5   -26 ± 5 kcal/mol
5 NaF + 3 CrF3 ⟶ Na5Cr3F14   -34 ± 4 kcal/mol
3 KF + 2 CuF2 ⟶ K3Cu2F7   -21 ± 2 kcal/mol
4 TiO2 + Cs2O ⟶ Cs2Ti4O9   -80 ± 6 kcal/mol
3 B2O3 + Pr2O3 ⟶ 2 PrB3O6   -61 ± 8 kcal/mol


7 Na2O + 3 Al2O3 -> 2 Na7Al3O8   -7.15 ± 0.6 eV
3 SrO + Fe2O3 -> Sr3Fe2O6   -1.25 ± 0.18 eV
Nb2O5 + 4 BaO -> Ba4Nb2O9   -4.87 ± 0.2 eV
2 SnF2 + NaF -> NaSn2F5   -0.31 ± 0.06 eV
3 P2O5 + Ho2O3 -> 2 HoP3O9   -7.06 ± 0.4 eV
4 BaO + 3 RuO2 -> Ba4Ru3O10   -3.61 ± 0.3 eV